## Crystal structures (computed, from a machine-learned potential, ±0.03 eV/atom)

### Ba2CaFeV2F14
Space group C2/c (No. 15), 80 atoms in the conventional cell
Cell: a = 13.646 Å, b = 5.346 Å, c = 14.849 Å, β = 91.63 °
Ba ×8 at 0.3087 0.9563 0.8790
Ca ×4 at 0.0000 0.9427 0.7500
V ×8 at 0.3799 0.9998 0.6242
Fe ×4 at 0.0000 0.0000 0.5000
F ×8 at 0.3744 0.7207 0.7042
F ×8 at 0.1609 0.7181 0.7757
F ×8 at 0.4141 0.8159 0.5153
F ×8 at 0.0103 0.5904 0.6573
F ×8 at 0.1278 0.7961 0.9521
F ×8 at 0.0546 0.9119 0.1194
F ×8 at 0.2476 0.9455 0.5883
Volume 270.7 Å³ per formula unit, formation energy -3.575 eV/atom

---

### InTe
Space group I4/mcm (No. 140), 16 atoms in the conventional cell
Cell: a = 8.375 Å, c = 7.115 Å
In ×4 at 0.5000 0.5000 0.7500
In ×4 at 0.0000 0.5000 0.2500
Te ×8 at 0.6835 0.1835 0.0000
Volume 62.4 Å³ per formula unit, formation energy -0.367 eV/atom

* * *

## Crystal structures (±3 kJ/mol per atom)

CsMgSbP2O8
Space group P1 (No. 1), 13 atoms in the conventional cell
Cell: a = 5.006 Å, b = 5.063 Å, c = 9.451 Å, α = 90.26 °, β = 91.58 °, γ = 117.66 °
Cs ×1 at 0.0056 0.9486 0.9975; neighbours 9 O at 3.04–3.45 Å
Mg ×1 at 0.6501 0.3461 0.6814; neighbours 4 O at 1.86–2.04 Å
Sb ×1 at 0.9962 0.0269 0.4491; neighbours 4 O at 1.99–2.43 Å
P ×1 at 0.3623 0.6403 0.7029; neighbours 4 O at 1.51–1.57 Å
P ×1 at 0.6398 0.3650 0.2819; neighbours 4 O at 1.48–1.60 Å
O ×1 at 0.7228 0.2880 0.1448; neighbours 1 P at 1.48 Å, 3 Cs at 3.04–3.43 Å
O ×1 at 0.3839 0.4763 0.5653; neighbours 1 P at 1.57 Å, 1 Mg at 2.04 Å, 1 Sb at 2.43 Å
O ×1 at 0.0574 0.6303 0.7136; neighbours 1 P at 1.51 Å, 1 Mg at 1.89 Å, 1 Cs at 3.20 Å
O ×1 at 0.4404 0.4807 0.8212; neighbours 1 P at 1.53 Å, 1 Mg at 2.01 Å, 2 Cs at 3.09–3.14 Å
O ×1 at 0.7753 0.2688 0.4150; neighbours 1 P at 1.60 Å, 1 Sb at 2.02 Å
O ×1 at 0.7430 0.7032 0.2996; neighbours 1 P at 1.55 Å, 1 Sb at 2.06 Å, 1 Cs at 3.19 Å
O ×1 at 0.2894 0.2003 0.2963; neighbours 1 P at 1.56 Å, 1 Sb at 1.99 Å, 1 Cs at 3.11 Å
O ×1 at 0.6088 0.9629 0.6957; neighbours 1 P at 1.53 Å, 1 Mg at 1.86 Å, 1 Cs at 3.45 Å
Volume 212.1 Å³ per formula unit, formation energy -3078 kJ/mol

NaLiHfWO6
Space group F-43m (No. 216), 40 atoms in the conventional cell
Cell: a = 7.899 Å
Na ×4 at 0.2500 0.2500 0.2500; neighbours 12 O at 2.79 Å
Li ×4 at 0.2500 0.2500 0.7500
Hf ×4 at 0.0000 0.5000 0.0000; neighbours 6 O at 2.05 Å
W ×4 at 0.0000 0.0000 0.0000; neighbours 6 O at 1.90 Å
O ×24 at 0.2594 0.5000 0.0000; neighbours 1 W at 1.90 Å, 1 Hf at 2.05 Å, 2 Na at 2.79 Å
Volume 123.2 Å³ per formula unit, formation energy -2562 kJ/mol

MgFe6O11F
Space group P1 (No. 1), 19 atoms in the conventional cell
Cell: a = 4.986 Å, b = 5.572 Å, c = 7.309 Å, α = 82.19 °, β = 84.37 °, γ = 81.06 °
Mg ×1 at 0.4988 0.5047 0.4999; neighbours 1 F at 1.90 Å, 5 O at 1.96–2.11 Å
Fe ×1 at 0.5583 0.8994 0.6888; neighbours 5 O at 1.86–2.04 Å
Fe ×1 at 0.5673 0.5356 0.0148; neighbours 5 O at 1.91–1.98 Å
Fe ×1 at 0.4188 0.1136 0.2945; neighbours 5 O at 1.87–2.09 Å
Fe ×1 at 0.9918 0.3215 0.6690; neighbours 5 O at 1.79–1.93 Å, 1 F at 2.19 Å
Fe ×1 at 0.9891 0.6690 0.3131; neighbours 5 O at 1.90–2.01 Å, 1 F at 2.09 Å
Fe ×1 at 0.9933 0.9993 0.9910; neighbours 6 O at 1.79–1.91 Å
O ×1 at 0.8767 0.3625 0.4414; neighbours 2 Fe at 1.79–1.97 Å, 1 Mg at 1.96 Å
O ×1 at 0.8504 0.0223 0.7634; neighbours 3 Fe at 1.85–1.93 Å
O ×1 at 0.8428 0.7054 0.0783; neighbours 3 Fe at 1.90 Å
O ×1 at 0.6708 0.1822 0.0831; neighbours 3 Fe at 1.88–1.96 Å
O ×1 at 0.6724 0.5313 0.7471; neighbours 3 Fe at 1.91–2.04 Å, 1 Mg at 2.11 Å
O ×1 at 0.6370 0.8368 0.4266; neighbours 3 Fe at 1.94–2.01 Å, 1 Mg at 2.06 Å
O ×1 at 0.3424 0.1856 0.5691; neighbours 3 Fe at 1.91–2.09 Å, 1 Mg at 2.03 Å
O ×1 at 0.3500 0.4785 0.2490; neighbours 3 Fe at 1.95–2.00 Å, 1 Mg at 2.08 Å
O ×1 at 0.3235 0.8169 0.9042; neighbours 3 Fe at 1.90–1.96 Å
O ×1 at 0.1369 0.9735 0.2188; neighbours 3 Fe at 1.86–1.97 Å
O ×1 at 0.1195 0.2791 0.8996; neighbours 2 Fe at 1.79–1.83 Å
F ×1 at 0.1462 0.6661 0.5679; neighbours 1 Mg at 1.90 Å, 2 Fe at 2.09–2.19 Å
Volume 198.1 Å³ per formula unit, formation energy -3043 kJ/mol